## Relaxed crystal structure (calculated, ±5 kJ/mol per atom)

Be2RhCu
Space group Fm-3m (No. 225), 16 atoms in the conventional cell
Cell: a = 5.431 Å
Be ×8; neighbours 4 Rh at 2.35 Å, 4 Cu at 2.35 Å
Cu ×4; neighbours 8 Be at 2.35 Å, 6 Rh at 2.72 Å
Rh ×4; neighbours 8 Be at 2.35 Å, 6 Cu at 2.72 Å
Volume 40.0 Å³ per formula unit, formation energy -159 kJ/mol
Same arrangement of atoms: NaPmAu2, LiErHg2, Mg2LaSc, NaNdTl2

* * *

## Relaxed crystal structures (±0.05 eV/atom)

### Be2Dy2SiO7
Space group P-42_1m (No. 113), 24 atoms in the conventional cell
Cell: a = 7.284 Å, c = 4.736 Å
Dy ×4 at 0.1594 0.3406 0.0060
Be ×4 at 0.6368 0.8632 0.4600
Si ×2 at 0.0000 0.0000 0.5000
O ×2 at 0.0000 0.5000 0.6808
O ×4 at 0.6412 0.8588 0.7931
O ×8 at 0.0806 0.8370 0.6992
Volume 125.6 Å³ per formula unit, formation energy -3.560 eV/atom

### Be13Er
Space group Fm-3c (No. 226), 112 atoms in the conventional cell
Cell: a = 10.127 Å
Er ×8 at 0.2500 0.7500 0.7500
Be ×8 at 0.0000 0.0000 0.5000
Be ×96 at 0.3858 0.0000 0.1768
Volume 129.8 Å³ per formula unit, formation energy -0.196 eV/atom

### Be2Er2GeO7
Space group P-42_1m (No. 113), 24 atoms in the conventional cell
Cell: a = 7.348 Å, c = 4.744 Å
Er ×4 at 0.6582 0.8418 0.5055
Be ×4 at 0.3646 0.8646 0.0486
Ge ×2 at 0.5000 0.5000 0.0000
O ×8 at 0.9186 0.8291 0.7819
O ×2 at 0.0000 0.5000 0.8119
O ×4 at 0.1422 0.3578 0.2837
Volume 128.1 Å³ per formula unit, formation energy -3.266 eV/atom

### LiBe4Er4Si2O14
Space group P-4 (No. 81), 25 atoms in the conventional cell
Cell: a = 7.314 Å, c = 4.743 Å
Li ×1 at 0.5000 0.5000 0.0000
Er ×4 at 0.6666 0.8567 0.9909
Be ×4 at 0.1370 0.3643 0.5397
Si ×1 at 0.5000 0.5000 0.5000
Si ×1 at 0.0000 0.0000 0.5000
O ×2 at 0.5000 0.0000 0.3205
O ×4 at 0.1475 0.3597 0.2081
O ×4 at 0.5799 0.3421 0.2914
O ×4 at 0.9208 0.8368 0.6992
Volume 253.7 Å³ per formula unit, formation energy -3.347 eV/atom

### LiBe4Er4Si2O14
Space group Cm (No. 8), 50 atoms in the conventional cell
Cell: a = 10.558 Å, b = 10.238 Å, c = 4.832 Å, β = 92.19 °
Li ×2 at 0.3529 0.5000 0.6163
Er ×2 at 0.3376 0.0000 0.5148
Er ×2 at 0.1323 0.5000 0.5139
Er ×4 at 0.0213 0.1652 0.4790
Be ×2 at 0.3702 0.5000 0.9898
Be ×2 at 0.1364 0.0000 0.9570
Be ×4 at 0.4932 0.1370 0.0357
Si ×4 at 0.2498 0.7455 0.0037
O ×2 at 0.4828 0.0000 0.1768
O ×2 at 0.4983 0.5000 0.8115
O ×2 at 0.3837 0.5000 0.2945
O ×2 at 0.1481 0.0000 0.2864
O ×4 at 0.4943 0.1426 0.7072
O ×4 at 0.6308 0.2036 0.1954
O ×4 at 0.8751 0.2832 0.1936
O ×4 at 0.2065 0.8692 0.8050
O ×4 at 0.2837 0.6218 0.8124
Volume 260.9 Å³ per formula unit, formation energy -3.270 eV/atom

### BeNd2EuO5
Space group Pna2_1 (No. 33), 36 atoms in the conventional cell
Cell: a = 9.467 Å, b = 6.499 Å, c = 7.219 Å
Nd ×4 at 0.5240 0.0966 0.7468
Nd ×4 at 0.1721 0.9247 0.5265
Eu ×4 at 0.6747 0.5828 0.9799
Be ×4 at 0.3988 0.6917 0.7490
O ×4 at 0.2759 0.1655 0.7479
O ×4 at 0.2255 0.6356 0.7492
O ×4 at 0.9893 0.0221 0.7502
O ×4 at 0.0687 0.3134 0.0587
O ×4 at 0.5674 0.1957 0.4417
Volume 111.0 Å³ per formula unit, formation energy -3.489 eV/atom

### BeEuO3
Space group Cmm2 (No. 35), 10 atoms in the conventional cell
Cell: a = 4.427 Å, b = 5.114 Å, c = 4.430 Å
Eu ×2 at 0.0000 0.5000 0.9245
Be ×2 at 0.0000 0.0000 0.4255
O ×4 at 0.7500 0.2500 0.5429
O ×2 at 0.0000 0.0000 0.0643
Volume 50.2 Å³ per formula unit, formation energy -2.623 eV/atom

### BeSm2EuO5
Space group P2_1/c (No. 14), 36 atoms in the conventional cell
Cell: a = 7.164 Å, b = 6.475 Å, c = 9.414 Å, β = 90.38 °
Sm ×4 at 0.7504 0.4044 0.9765
Sm ×4 at 0.0223 0.0827 0.1755
Eu ×4 at 0.5207 0.5822 0.3276
Be ×4 at 0.2462 0.1920 0.9004
O ×4 at 0.7686 0.4773 0.5093
O ×4 at 0.7743 0.3326 0.2214
O ×4 at 0.4403 0.3072 0.9343
O ×4 at 0.9425 0.6831 0.0678
O ×4 at 0.2328 0.1328 0.7258
Volume 109.2 Å³ per formula unit, formation energy -3.518 eV/atom